Crystal structures (calculated, machine-learned potential, ±0.05 eV/atom)

MnOF
Space group P1 (No. 1), 24 atoms in the conventional cell
Cell: a = 4.528 Å, b = 7.453 Å, c = 7.526 Å, α = 84.92 °, β = 88.95 °, γ = 89.38 °
Mn ×1 at 0.4822 0.6904 0.9382; neighbours 3 O at 1.87–1.93 Å, 3 F at 1.98–2.17 Å
Mn ×1 at 0.4404 0.2912 0.0587; neighbours 3 O at 1.88–2.05 Å, 3 F at 1.94–2.25 Å
Mn ×1 at 0.4880 0.2058 0.4680; neighbours 3 O at 1.92 Å, 3 F at 2.07–2.16 Å
Mn ×1 at 0.5634 0.8038 0.5507; neighbours 3 O at 1.86–2.02 Å, 3 F at 1.95–2.13 Å
Mn ×1 at 0.0152 0.9361 0.1923; neighbours 3 O at 1.86–1.91 Å, 3 F at 1.99–2.17 Å
Mn ×1 at 0.0349 0.5564 0.2873; neighbours 3 O at 1.86–1.95 Å, 3 F at 2.01–2.15 Å
Mn ×1 at 0.0136 0.4655 0.7074; neighbours 3 O at 1.84–1.92 Å, 3 F at 2.01–2.23 Å
Mn ×1 at 0.9882 0.0640 0.7933; neighbours 3 O at 1.90–1.95 Å, 3 F at 2.00–2.07 Å
O ×1 at 0.1959 0.0982 0.0125; neighbours 3 Mn at 1.88–1.95 Å
O ×1 at 0.2452 0.7318 0.1389; neighbours 3 Mn at 1.88–1.90 Å
O ×1 at 0.2128 0.2466 0.6570; neighbours 3 Mn at 1.92 Å
O ×1 at 0.2693 0.3362 0.2796; neighbours 3 Mn at 1.88–1.95 Å
O ×1 at 0.2422 0.4947 0.9024; neighbours 3 Mn at 1.84–2.05 Å
O ×1 at 0.7369 0.6587 0.7350; neighbours 3 Mn at 1.86–1.93 Å
O ×1 at 0.7275 0.0299 0.6040; neighbours 3 Mn at 1.90–1.93 Å
O ×1 at 0.8127 0.7591 0.3335; neighbours 3 Mn at 1.86–2.02 Å
F ×1 at 0.2903 0.6078 0.5148; neighbours 3 Mn at 1.96–2.15 Å
F ×1 at 0.2983 0.9623 0.4078; neighbours 3 Mn at 1.95–2.11 Å
F ×1 at 0.2461 0.8517 0.7536; neighbours 3 Mn at 2.00–2.13 Å
F ×1 at 0.7371 0.1316 0.2521; neighbours 3 Mn at 1.99–2.25 Å
F ×1 at 0.7163 0.4845 0.1036; neighbours 3 Mn at 1.97–2.17 Å
F ×1 at 0.7977 0.4222 0.4841; neighbours 3 Mn at 2.01–2.16 Å
F ×1 at 0.7100 0.2708 0.8582; neighbours 3 Mn at 1.94–2.23 Å
F ×1 at 0.7358 0.9009 0.9669; neighbours 3 Mn at 1.98–2.17 Å
Volume 31.6 Å³ per formula unit, formation energy -2.323 eV/atom

V3O4F2
Space group Pmn2_1 (No. 31), 18 atoms in the conventional cell
Cell: a = 3.003 Å, b = 4.574 Å, c = 13.644 Å
V ×2 at 0.0000 0.6986 0.0079; neighbours 4 O at 1.82–1.88 Å, 2 F at 2.08 Å
V ×2 at 0.0000 0.7464 0.3329; neighbours 4 O at 1.94–2.00 Å, 2 F at 2.03 Å
V ×2 at 0.0000 0.8057 0.6603; neighbours 4 O at 1.90–1.97 Å, 2 F at 2.07 Å
O ×2 at 0.5000 0.9303 0.2676; neighbours 3 V at 1.90–1.94 Å
O ×2 at 0.5000 0.9884 0.5938; neighbours 3 V at 1.85–1.94 Å
O ×2 at 0.0000 0.4746 0.5680; neighbours 3 V at 1.88–1.97 Å
O ×2 at 0.0000 0.4519 0.9030; neighbours 3 V at 1.82–2.00 Å
F ×2 at 0.5000 0.9288 0.9353; neighbours 3 V at 2.04–2.08 Å
F ×2 at 0.0000 0.4205 0.2314; neighbours 3 V at 2.03–2.07 Å
Volume 93.7 Å³ per formula unit, formation energy -2.706 eV/atom

Ag2MgCo6H4P6O24
Space group P1 (No. 1), 43 atoms in the conventional cell
Cell: a = 6.319 Å, b = 8.959 Å, c = 9.012 Å, α = 83.13 °, β = 77.18 °, γ = 73.47 °
Mg ×1 at 0.4930 0.7489 0.4878; neighbours 4 O at 1.99–2.08 Å
Co ×1 at 0.6582 0.3427 0.7708; neighbours 4 O at 1.97–2.24 Å
Co ×1 at 0.1322 0.0009 0.6606; neighbours 5 O at 1.94–2.19 Å
Co ×1 at 0.8957 0.5611 0.8591; neighbours 6 O at 1.98–2.31 Å
Co ×1 at 0.6927 0.0661 0.3871; neighbours 5 O at 1.97–2.14 Å
Co ×1 at 0.1225 0.4504 0.1306; neighbours 6 O at 2.03–2.26 Å
Co ×1 at 0.2676 0.7413 0.2202; neighbours 5 O at 2.01–2.14 Å
Ag ×1 at 0.7944 0.4450 0.4840; neighbours 2 O at 2.41–2.65 Å, 1 Ag at 2.61 Å
Ag ×1 at 0.3676 0.4552 0.5578; neighbours 2 O at 2.46–2.50 Å, 1 Ag at 2.61 Å
P ×1 at 0.7688 0.8056 0.1613; neighbours 4 O at 1.51–1.60 Å
P ×1 at 0.2044 0.2204 0.8558; neighbours 4 O at 1.52–1.55 Å
P ×1 at 0.6316 0.3840 0.1497; neighbours 4 O at 1.50–1.62 Å
P ×1 at 0.9499 0.7756 0.5690; neighbours 4 O at 1.53–1.56 Å
P ×1 at 0.3579 0.6716 0.8549; neighbours 4 O at 1.51–1.59 Å
P ×1 at 0.1582 0.1342 0.3745; neighbours 4 O at 1.51–1.57 Å
H ×1 at 0.6817 0.1626 0.0576; neighbours 1 O at 0.98 Å
H ×1 at 0.8138 0.8553 0.9051; neighbours 1 O at 0.98 Å
H ×1 at 0.2737 0.9030 0.9383; neighbours 1 O at 1.02 Å
H ×1 at 0.1950 0.1184 0.1347; neighbours 1 O at 1.03 Å
O ×1 at 0.7490 0.8397 0.4882; neighbours 1 P at 1.54 Å, 1 Mg at 2.01 Å, 1 Co at 2.09 Å
O ×1 at 0.9155 0.8748 0.7043; neighbours 1 P at 1.54 Å, 1 Co at 1.96 Å
O ×1 at 0.3120 0.7909 0.9835; neighbours 1 H at 1.02 Å, 1 P at 1.59 Å, 1 Co at 2.10 Å
O ×1 at 0.1959 0.0419 0.2294; neighbours 1 H at 1.03 Å, 1 P at 1.57 Å
O ×1 at 0.6703 0.2758 0.2870; neighbours 1 P at 1.50 Å, 1 Co at 1.97 Å
O ×1 at 0.9721 0.6058 0.6283; neighbours 1 P at 1.53 Å, 1 Co at 2.05 Å, 2 Ag at 2.46–2.65 Å
O ×1 at 0.3566 0.7731 0.7083; neighbours 1 P at 1.51 Å, 1 Mg at 1.99 Å, 1 Co at 2.19 Å
O ×1 at 0.1413 0.3047 0.3314; neighbours 1 P at 1.51 Å, 1 Co at 2.11 Å, 1 Ag at 2.41 Å
O ×1 at 0.8099 0.4724 0.0927; neighbours 1 P at 1.52 Å, 2 Co at 2.03–2.17 Å
O ×1 at 0.6428 0.2720 0.0185; neighbours 1 H at 0.98 Å, 1 P at 1.62 Å, 1 Co at 2.24 Å
O ×1 at 0.1859 0.0529 0.8493; neighbours 1 P at 1.55 Å, 1 Co at 1.94 Å
O ×1 at 0.1944 0.2478 0.0212; neighbours 1 P at 1.52 Å, 1 Co at 2.06 Å
O ×1 at 0.7621 0.9735 0.1765; neighbours 1 P at 1.51 Å, 1 Co at 2.07 Å
O ×1 at 0.7591 0.7869 0.9891; neighbours 1 H at 0.98 Å, 1 P at 1.60 Å, 1 Co at 2.31 Å
O ×1 at 0.4293 0.2371 0.7584; neighbours 1 P at 1.53 Å, 1 Co at 1.97 Å, 1 Ag at 2.50 Å
O ×1 at 0.0031 0.3299 0.7914; neighbours 1 P at 1.55 Å, 2 Co at 2.11–2.20 Å
O ×1 at 0.5620 0.7601 0.2565; neighbours 1 P at 1.53 Å, 1 Co at 2.01 Å, 1 Mg at 2.03 Å
O ×1 at 0.1849 0.5782 0.9006; neighbours 1 P at 1.52 Å, 2 Co at 1.99–2.26 Å
O ×1 at 0.1687 0.7828 0.4510; neighbours 1 P at 1.56 Å, 1 Mg at 2.08 Å, 1 Co at 2.08 Å
O ×1 at 0.3990 0.5009 0.1692; neighbours 1 P at 1.53 Å, 2 Co at 2.03–2.14 Å
O ×1 at 0.9474 0.1075 0.4862; neighbours 1 P at 1.54 Å, 2 Co at 2.14 Å
O ×1 at 0.5863 0.5552 0.8548; neighbours 1 P at 1.52 Å, 2 Co at 1.98–2.03 Å
O ×1 at 0.3521 0.0540 0.4625; neighbours 1 P at 1.56 Å, 2 Co at 2.10–2.14 Å
O ×1 at 0.9814 0.6897 0.2010; neighbours 1 P at 1.53 Å, 2 Co at 2.04–2.19 Å
Volume 476.1 Å³ per formula unit, formation energy -1.862 eV/atom